# Crystal structures (calculated, ±0.05 eV per atom)

Co3YH2
Space group R-3m (No. 166), 54 atoms in the conventional cell
Cell: a = 4.952 Å, c = 27.092 Å
Y ×6 at 0.3333 0.6667 0.7962; neighbours 9 H at 2.36–2.48 Å
Y ×3 at 0.0000 0.0000 0.0000; neighbours 6 Co at 2.86 Å
Co ×18 at 0.3354 0.1677 0.7390; neighbours 1 H at 1.70 Å, 6 Co at 2.40–2.49 Å
Co ×6 at 0.0000 0.0000 0.6679; neighbours 9 Co at 2.40–2.86 Å, 3 Y at 2.86 Å
Co ×3 at 0.6667 0.3333 0.8333; neighbours 6 H at 1.65 Å
H ×18 at 0.3368 0.1684 0.8018; neighbours 2 Co at 1.65–1.70 Å, 3 Y at 2.36–2.48 Å
Volume 63.9 Å³ per formula unit, formation energy -1.28 eV per formula unit

Co17Y2H3
Space group R-3m (No. 166), 66 atoms in the conventional cell
Cell: a = 8.360 Å, c = 12.086 Å
Y ×6 at 0.3333 0.6667 0.3214; neighbours 3 H at 2.42 Å, 19 Co at 2.98–3.24 Å
Co ×9 at 0.8333 0.6667 0.1667; neighbours 10 Co at 2.37–2.56 Å, 2 Y at 3.24 Å
Co ×18 at 0.9510 0.3333 0.3333; neighbours 1 H at 1.80 Å, 10 Co at 2.37–2.65 Å, 2 Y at 3.02 Å
Co ×18 at 0.1641 0.3283 0.1814; neighbours 1 H at 1.84 Å, 9 Co at 2.40–2.59 Å, 3 Y at 2.98–3.19 Å
Co ×6 at 0.3333 0.6667 0.5701; neighbours 13 Co at 2.34–2.65 Å, 1 Y at 3.01 Å
H ×9 at 0.1667 0.3333 0.3333; neighbours 4 Co at 1.80–1.84 Å, 2 Y at 2.42 Å
Volume 243.8 Å³ per formula unit, formation energy -2.63 eV per formula unit
Same arrangement of atoms: Co17Sm2H3, Gd2Fe17H3, Pr2Fe17H3, Fe17Th2H3

CoZr2H5
Space group P4/ncc (No. 130), 32 atoms in the conventional cell, origin choice 2
Cell: a = 6.888 Å, c = 5.539 Å
Zr ×8 at 0.4104 0.5896 0.2500; neighbours 8 H at 2.04–2.13 Å
Co ×4 at 0.2500 0.2500 0.4890; neighbours 4 H at 1.62 Å
H ×4 at 0.7500 0.2500 0.5000; neighbours 4 Zr at 2.09 Å
H ×16 at 0.0359 0.1661 0.4249; neighbours 1 Co at 1.62 Å, 3 Zr at 2.04–2.13 Å
Volume 65.7 Å³ per formula unit, formation energy -3.62 eV per formula unit
Same arrangement of atoms: FeZr2H5

HfCo2
Space group Fd-3m (No. 227), 24 atoms in the conventional cell, origin choice 2
Cell: a = 6.883 Å
Hf ×8 at 0.3750 0.3750 0.3750; neighbours 12 Co at 2.85 Å, 4 Hf at 2.98 Å
Co ×16 at 0.5000 0.5000 0.0000; neighbours 6 Co at 2.43 Å, 6 Hf at 2.85 Å
Volume 40.8 Å³ per formula unit, formation energy -1.13 eV per formula unit
Same arrangement of atoms: Cr2Fe, DyMn2, TbNi2, GdPt2

Hf3Co
Space group Pm-3m (No. 221), 4 atoms in the conventional cell
Cell: a = 4.236 Å
Hf ×3 at 0.5000 0.0000 0.0000; neighbours 14 Hf at 3.00–4.24 Å, 4 Co at 3.00 Å
Co ×1 at 0.5000 0.5000 0.5000; neighbours 12 Hf at 3.00 Å
Volume 76.0 Å³ per formula unit, formation energy 0.48 eV per formula unit
Same arrangement of atoms: Pu3Ta, Er3Ga, Ce3Dy, Pm3Pb

HfCo7
Space group P4/mmm (No. 123), 8 atoms in the conventional cell
Cell: a = 5.177 Å, c = 3.559 Å
Hf ×1 at 0.0000 0.0000 0.5000; neighbours 16 Co at 2.59–3.66 Å, 2 Hf at 3.56 Å
Co ×1 at 0.5000 0.5000 0.5000; neighbours 12 Co at 2.46–2.59 Å, 4 Hf at 3.66 Å
Co ×4 at 0.7324 0.7324 0.0000; neighbours 11 Co at 2.41–3.40 Å, 2 Hf at 2.65 Å
Co ×2 at 0.0000 0.5000 0.5000; neighbours 10 Co at 2.56–2.59 Å, 2 Hf at 2.59 Å
Volume 95.4 Å³ per formula unit, formation energy -0.44 eV per formula unit

Hf4Co
Space group Fd-3m (No. 227), 40 atoms in the conventional cell, origin choice 2
Cell: a = 9.606 Å
Hf ×32 at 0.7645 0.7645 0.7645; neighbours 1 Co at 2.32 Å, 12 Hf at 3.00–3.79 Å
Co ×8 at 0.3750 0.8750 0.8750; neighbours 4 Hf at 2.32 Å
Volume 110.8 Å³ per formula unit, formation energy 3.04 eV per formula unit
Same arrangement of atoms: Th4Ir, Ho4Co, Y4Pt, BeAg4

HfCo
Space group Pm-3m (No. 221), 2 atoms in the conventional cell
Cell: a = 3.155 Å
Hf ×1 at 0.0000 0.0000 0.0000; neighbours 8 Co at 2.73 Å, 6 Hf at 3.15 Å
Co ×1 at 0.5000 0.5000 0.5000; neighbours 8 Hf at 2.73 Å, 6 Co at 3.15 Å
Volume 31.4 Å³ per formula unit, formation energy -0.84 eV per formula unit
Same arrangement of atoms: ScPt, ZrPt, CuZn, MnPd